## Sc4Hf3O12 polymorphs (computed, from a machine-learned potential, ±3 kcal/mol)

1) P1, 218.2 Å³ per formula unit, energy above the lowest 1.0 kcal/mol
   Hf: 6 to 7 O at 2.01–2.43 Å
   Sc: 6 to 7 O at 2.03–2.83 Å
   O: 1 to 4 Sc at 2.03–2.83 Å, 0 to 3 Hf at 2.01–2.43 Å
2) P-1, 219.0 Å³ per formula unit, energy above the lowest 0.3 kcal/mol
   Hf: 6 to 7 O at 2.04–2.55 Å
   Sc: 7 O at 2.04–2.64 Å
   O: 1 to 3 Hf at 2.04–2.55 Å, 1 to 3 Sc at 2.04–2.64 Å
3) P1, 218.4 Å³ per formula unit, energy above the lowest 0.0 kcal/mol
   Hf: 6 to 7 O at 2.03–2.49 Å
   Sc: 6 to 7 O at 2.05–2.70 Å
   O: 1 to 3 Sc at 2.05–2.70 Å, 1 to 3 Hf at 2.03–2.49 Å

## Sc4N2S3 polymorphs (±7 meV/atom)

1) C2/m, 154.9 Å³ per formula unit, energy above the lowest 0 meV/atom
   Sc: 3 N at 2.06–2.16 Å, 3 S at 2.67–2.72 Å
   Sc: 1 N at 1.98 Å, 5 S at 2.54–2.85 Å
   S: 6 Sc at 2.63–2.67 Å
   S: 5 Sc at 2.54–2.85 Å
   N: 4 Sc at 1.98–2.16 Å
2) Pnnm, 151.3 Å³ per formula unit, energy above the lowest 85 meV/atom
   Sc: 2 N at 2.05–2.08 Å, 4 S at 2.63–2.71 Å
   Sc: 2 N at 2.08 Å, 4 S at 2.61–2.79 Å
   S: 6 Sc at 2.71–2.79 Å
   S: 5 Sc at 2.61–2.67 Å
   N: 4 Sc at 2.05–2.08 Å

## Sc4Ti3O12 polymorphs (±3 kcal/mol)

A) P-1, 201.8 Å³ per formula unit, relative energy 0.0 kcal/mol; a = 5.857 Å, b = 6.002 Å, c = 12.025 Å, α = 99.5 °, β = 100.0 °, γ = 98.7 °
   Sc: 7 O at 2.02–2.52 Å
   Ti: 6 to 7 O at 1.84–2.76 Å
   O: 1 to 2 Ti at 1.84–2.76 Å, 1 to 3 Sc at 2.02–2.52 Å
B) P1, 201.0 Å³ per formula unit, relative energy 1.7 kcal/mol; a = 5.872 Å, b = 5.945 Å, c = 6.030 Å, α = 99.5 °, β = 99.4 °, γ = 99.2 °
   Sc: 7 O at 2.03–2.69 Å
   Ti: 6 to 7 O at 1.84–2.32 Å
   O: 1 to 3 Ti at 1.84–2.32 Å, 1 to 3 Sc at 2.03–2.69 Å